Polymorphs of MgCu6O2F10 (computed, from a machine-learned potential, ±12 kJ/mol)

a) P1, 219.7 Å³ per formula unit, energy above the lowest 0.0 kJ/mol; a = 5.469 Å, b = 6.112 Å, c = 7.920 Å, α = 111.7 °, β = 93.1 °, γ = 113.2 °
   Mg: 6 F at 1.89–2.09 Å
   Cu: 0 to 2 O at 1.84–1.94 Å, 2 to 6 F at 1.88–2.34 Å
   O: 3 to 4 Cu at 1.84–1.94 Å
   F: 0 to 1 Mg at 1.89–2.09 Å, 2 to 3 Cu at 1.88–2.34 Å
b) P1, 217.7 Å³ per formula unit, energy above the lowest 77.1 kJ/mol; a = 5.187 Å, b = 5.480 Å, c = 7.721 Å, α = 87.8 °, β = 84.2 °, γ = 86.0 °
   Mg: 5 F at 1.94–2.12 Å, 1 O at 1.98 Å
   Cu: 1 O at 1.84–1.96 Å, 3 to 5 F at 1.87–2.29 Å
   O: 3 Cu at 1.84–1.96 Å, 0 to 1 Mg at 1.98 Å
   F: 1 to 3 Cu at 1.87–2.29 Å, 0 to 1 Mg at 1.94–2.12 Å

* * *

Polymorphs of MgCu6PbO8 (±10 kJ/mol)

A) Fm-3m, 197.5 Å³ per formula unit, relative energy 283.6 kJ/mol
   Cu: 4 O at 1.93 Å
   Pb: 8 O at 2.27 Å
   O: 3 Cu at 1.93 Å, 1 Pb at 2.27 Å
B) P1, 221.9 Å³ per formula unit, relative energy 0.0 kJ/mol
   Mg: 4 O at 1.94–2.04 Å
   Cu: 3 to 4 O at 1.84–2.38 Å, 0 to 1 Cu at 2.48 Å
   Pb: 7 O at 2.15–2.66 Å
   O: 2 to 4 Cu at 1.84–2.38 Å, 0 to 1 Mg at 1.94–2.04 Å, 0 to 1 Pb at 2.15–2.66 Å

* * *

Polymorphs of MgCuAlW2O8 (±8 kJ/mol)

a) P1, 148.9 Å³ per formula unit, energy above the lowest 178.5 kJ/mol
   Mg: 6 O at 2.01–2.22 Å
   Al: 5 O at 1.80–1.96 Å
   Cu: 3 O at 1.92–2.01 Å
   W: 5 to 6 O at 1.76–2.10 Å
   O: 1 to 2 W at 1.76–2.10 Å, 0 to 1 Al at 1.80–1.96 Å, 0 to 1 Cu at 1.92–2.01 Å, 0 to 1 Mg at 2.01–2.22 Å
b) P1, 134.7 Å³ per formula unit, energy above the lowest 64.9 kJ/mol
   Mg: 5 O at 1.94–2.24 Å
   Al: 5 O at 1.84–1.92 Å
   Cu: 5 O at 1.91–2.44 Å
   W: 6 O at 1.85–2.32 Å, 1 W at 2.61 Å
   O: 0 to 1 Al at 1.84–1.92 Å, 1 to 2 W at 1.85–2.32 Å, 0 to 1 Mg at 1.94–2.24 Å, 0 to 1 Cu at 1.91–2.44 Å
c) P1, 133.5 Å³ per formula unit, energy above the lowest 0.0 kJ/mol
   Mg: 6 O at 1.94–2.55 Å
   Al: 6 O at 1.83–2.12 Å
   Cu: 3 O at 1.89–1.99 Å
   W: 6 O at 1.84–2.10 Å, 1 W at 2.64 Å
   O: 0 to 1 Al at 1.83–2.12 Å, 0 to 1 Mg at 1.94–2.55 Å, 1 to 2 W at 1.84–2.10 Å, 0 to 1 Cu at 1.89–1.99 Å

* * *

Polymorphs of MgCuAs (±1.9 kJ/mol)

a) P4/nmm, 49.0 Å³ per formula unit, relative energy 0.2 kJ/mol; a = 3.950 Å, c = 6.276 Å; origin choice 2
   Mg (0.750, 0.750, 0.322): 5 As at 2.65–2.82 Å, 4 Cu at 2.82 Å
   Cu (0.250, 0.750, 0.000): 4 As at 2.54 Å, 4 Cu at 2.79 Å, 4 Mg at 2.82 Å
   As (0.750, 0.750, 0.744): 4 Cu at 2.54 Å, 5 Mg at 2.65–2.82 Å

b) Pnma, 48.7 Å³ per formula unit, relative energy 0.0 kJ/mol; a = 13.403 Å, b = 3.949 Å, c = 7.355 Å
   Mg (0.642, 0.750, 0.327): 5 As at 2.66–2.85 Å, 6 Cu at 2.80–3.17 Å, 3 Mg at 3.47–3.48 Å
   Mg (0.893, 0.750, 0.442): 5 As at 2.66–2.81 Å, 4 Cu at 2.79–3.35 Å, 3 Mg at 3.47–3.48 Å
   Cu (0.935, 0.750, 0.070): 4 As at 2.53–2.55 Å, 4 Cu at 2.73–2.83 Å, 4 Mg at 2.79–2.88 Å
   Cu (0.687, 0.750, 0.699): 4 As at 2.50–2.54 Å, 2 Cu at 2.73 Å, 6 Mg at 2.80–3.35 Å
   As (0.999, 0.750, 0.747): 4 Cu at 2.53–2.55 Å, 5 Mg at 2.66–2.81 Å
   As (0.747, 0.750, 0.020): 4 Cu at 2.50–2.54 Å, 5 Mg at 2.66–2.85 Å

* * *

Polymorphs of MgCuBiO5 (±5 kJ/mol)

a) P2_1/c, 106.4 Å³ per formula unit, energy above the lowest 0.0 kJ/mol
   Mg: 5 O at 1.98–2.19 Å
   Cu: 5 O at 1.81–2.20 Å
   Bi: 6 O at 1.98–2.23 Å
   O: 2 Cu at 1.87–1.90 Å, 1 Bi at 2.23 Å
   O: 1 Bi at 1.98 Å, 1 Mg at 2.00 Å, 1 Cu at 2.20 Å
   O: 1 Cu at 1.86 Å, 1 Mg at 1.98 Å, 1 Bi at 2.06 Å
   O: 2 Mg at 2.05–2.19 Å, 2 Bi at 2.14–2.16 Å
   O: 1 Cu at 1.81 Å, 1 Mg at 2.05 Å, 1 Bi at 2.10 Å

b) Pbca, 98.9 Å³ per formula unit, energy above the lowest 1.0 kJ/mol
   Mg: 6 O at 1.99–2.24 Å
   Cu: 5 O at 1.80–2.41 Å
   Bi: 6 O at 2.01–2.38 Å
   O: 2 Bi at 2.01–2.23 Å, 1 Cu at 2.41 Å
   O: 2 Cu at 1.80 Å, 1 Mg at 2.02 Å
   O: 2 Bi at 2.01–2.38 Å, 2 Mg at 2.18–2.24 Å
   O: 2 Cu at 1.82 Å, 2 Mg at 1.99–2.07 Å
   O: 1 Mg at 2.04 Å, 2 Bi at 2.07–2.23 Å

* * *

Polymorphs of MgCuF5 (±1.1 kcal/mol)

1) P2_1/c, 78.2 Å³ per formula unit, energy above the lowest 0.7 kcal/mol; a = 4.961 Å, b = 9.434 Å, c = 7.083 Å, β = 109.4 °
   Mg (0.025, 0.012, 0.739): 6 F at 1.91–2.28 Å
   Cu (0.602, 0.757, 0.885): 6 F at 1.82–1.89 Å
   F (0.909, 0.882, 0.920): 1 Cu at 1.88 Å, 1 Mg at 1.99 Å
   F (0.852, 0.607, 0.993): 1 Cu at 1.87 Å, 2 Mg at 2.01–2.13 Å
   F (0.627, 0.408, 0.720): 1 Cu at 1.82 Å, 1 Mg at 1.93 Å
   F (0.712, 0.143, 0.655): 1 Cu at 1.84 Å, 1 Mg at 1.91 Å
   F (0.639, 0.685, 0.646): 2 Cu at 1.88 Å, 1 Mg at 2.28 Å

2) C2/c, 79.5 Å³ per formula unit, energy above the lowest 0.0 kcal/mol; a = 8.253 Å, b = 6.007 Å, c = 7.110 Å, β = 115.5 °
   Mg (0.500, 0.033, 0.750): 7 F at 1.91–2.34 Å
   Cu (0.500, 0.500, 0.500): 6 F at 1.84–1.88 Å
   F (0.500, 0.604, 0.250): 2 Cu at 1.88 Å, 1 Mg at 2.19 Å
   F (0.244, 0.961, 0.132): 1 Cu at 1.84 Å, 1 Mg at 1.91 Å
   F (0.522, 0.197, 0.463): 1 Cu at 1.86 Å, 2 Mg at 2.00–2.34 Å